Crystal structure (calculated, machine-learned potential, ±0.03 eV per atom)

AgMo6Se4S4
Space group P1 (No. 1), 15 atoms in the conventional cell
Cell: a = 6.548 Å, b = 6.583 Å, c = 6.599 Å, α = 91.06 °, β = 91.40 °, γ = 93.19 °
Ag ×1 at 0.9169 0.9765 0.0886; neighbours 2 Se at 2.53–2.55 Å, 3 S at 2.61–3.20 Å
Mo ×1 at 0.7776 0.4508 0.5830; neighbours 3 S at 2.39–2.46 Å, 2 Se at 2.52–2.60 Å, 4 Mo at 2.61–2.81 Å
Mo ×1 at 0.4604 0.5878 0.7620; neighbours 2 S at 2.41–2.47 Å, 3 Se at 2.54–2.60 Å, 4 Mo at 2.61–2.81 Å
Mo ×1 at 0.6060 0.7895 0.4323; neighbours 3 S at 2.45 Å, 2 Se at 2.50–2.53 Å, 4 Mo at 2.73–2.84 Å
Mo ×1 at 0.2317 0.5498 0.4078; neighbours 2 S at 2.40–2.53 Å, 3 Se at 2.52–2.63 Å, 4 Mo at 2.67–2.84 Å
Mo ×1 at 0.5560 0.4173 0.2196; neighbours 3 S at 2.41–2.55 Å, 2 Se at 2.54–2.62 Å, 4 Mo at 2.67–2.80 Å
Mo ×1 at 0.4087 0.2116 0.5525; neighbours 3 S at 2.43–2.45 Å, 2 Se at 2.51–2.52 Å, 4 Mo at 2.74–2.81 Å
Se ×1 at 0.1282 0.3698 0.7463; neighbours 4 Mo at 2.52–2.63 Å
Se ×1 at 0.3860 0.7520 0.1124; neighbours 4 Mo at 2.53–2.62 Å
Se ×1 at 0.8065 0.7939 0.7595; neighbours 3 Mo at 2.50–2.58 Å, 1 Ag at 2.53 Å
Se ×1 at 0.2158 0.2125 0.2195; neighbours 3 Mo at 2.51–2.54 Å, 1 Ag at 2.55 Å
S ×1 at 0.2880 0.8597 0.6025; neighbours 4 Mo at 2.40–2.45 Å
S ×1 at 0.8792 0.6128 0.2648; neighbours 4 Mo at 2.42–2.53 Å, 1 Ag at 2.68 Å
S ×1 at 0.6144 0.2708 0.8659; neighbours 4 Mo at 2.45–2.55 Å, 1 Ag at 3.20 Å
S ×1 at 0.7246 0.1454 0.3835; neighbours 4 Mo at 2.39–2.46 Å, 1 Ag at 2.61 Å
Volume 283.9 Å³ per formula unit, formation energy −9.24 eV per formula unit